Relaxed crystal structures (calculated, ±3 kJ/mol per atom)

EuHfO3
Space group Pm-3m (No. 221), 5 atoms in the conventional cell
Cell: a = 4.104 Å
Eu ×1 at 0.5000 0.5000 0.5000; neighbours 12 O at 2.90 Å
Hf ×1 at 0.0000 0.0000 0.0000; neighbours 6 O at 2.05 Å
O ×3 at 0.5000 0.0000 0.0000; neighbours 2 Hf at 2.05 Å, 4 Eu at 2.90 Å
Volume 69.1 Å³ per formula unit, formation energy -1771 kJ/mol
Same arrangement of atoms: EuFeO3, Ca3GeN, SmGeO3, TlBaO3

PrEuHfVO6
Space group F-43m (No. 216), 40 atoms in the conventional cell
Cell: a = 7.960 Å
Pr ×4 at 0.7500 0.7500 0.7500; neighbours 12 O at 2.81 Å
Eu ×4 at 0.7500 0.7500 0.2500; neighbours 12 O at 2.81 Å
Hf ×4 at 0.5000 0.5000 0.5000; neighbours 6 O at 2.03 Å
V ×4 at 0.0000 0.5000 0.5000; neighbours 6 O at 1.95 Å
O ×24 at 0.7453 0.0000 0.5000; neighbours 1 V at 1.95 Å, 1 Hf at 2.03 Å, 2 Eu at 2.81 Å, 2 Pr at 2.81 Å
Volume 126.1 Å³ per formula unit, formation energy -3234 kJ/mol
Same arrangement of atoms: SrPrSnVO6, KEuBiSbO6, SrCaNdSbO6, SrCaDyBiO6

SmEuHfTiO6
Space group F-43m (No. 216), 40 atoms in the conventional cell
Cell: a = 7.983 Å
Sm ×4 at 0.5000 0.5000 0.0000; neighbours 12 O at 2.82 Å
Eu ×4 at 0.5000 0.5000 0.5000; neighbours 12 O at 2.82 Å
Hf ×4 at 0.7500 0.2500 0.7500; neighbours 6 O at 2.05 Å
Ti ×4 at 0.7500 0.7500 0.7500; neighbours 6 O at 1.94 Å
O ×24 at 0.5066 0.7500 0.7500; neighbours 1 Ti at 1.94 Å, 1 Hf at 2.05 Å, 2 Eu at 2.82 Å, 2 Sm at 2.82 Å
Volume 127.2 Å³ per formula unit, formation energy -3423 kJ/mol
Same arrangement of atoms: KLaCeGeO6, BaCaNiCeO6, SrInZrSbO6, BaMgLaBiO6

Eu2HfSnO6
Space group Fm-3m (No. 225), 40 atoms in the conventional cell
Cell: a = 8.132 Å
Eu ×8 at 0.2500 0.2500 0.2500; neighbours 12 O at 2.88 Å
Hf ×4 at 0.5000 0.5000 0.0000; neighbours 6 O at 2.05 Å
Sn ×4 at 0.0000 0.0000 0.5000; neighbours 6 O at 2.02 Å
O ×24 at 0.7515 0.0000 0.5000; neighbours 1 Sn at 2.02 Å, 1 Hf at 2.05 Å, 4 Eu at 2.88 Å
Volume 134.5 Å³ per formula unit, formation energy -3024 kJ/mol
Same arrangement of atoms: K2LiBiF6, K2ScAuCl6, Rb2NaTlI6, NdEu2NbO6

EuHfZrSnO6
Space group F-43m (No. 216), 40 atoms in the conventional cell
Cell: a = 8.232 Å
Eu ×4 at 0.2500 0.2500 0.2500; neighbours 12 O at 2.91 Å
Hf ×4 at 0.0000 0.0000 0.0000; neighbours 6 O at 2.05 Å
Zr ×4 at 0.5000 0.0000 0.0000; neighbours 6 O at 2.06 Å
Sn ×4 at 0.7500 0.2500 0.2500; neighbours 12 O at 2.91 Å
O ×24 at 0.2494 0.5000 0.5000; neighbours 1 Hf at 2.05 Å, 1 Zr at 2.06 Å, 2 Eu at 2.91 Å, 2 Sn at 2.91 Å
Volume 139.5 Å³ per formula unit, formation energy -2999 kJ/mol
Same arrangement of atoms: SrLaFeTiO6, BaCaCrSbO6, KFeBiWO6, SrCaDyBiO6

SrEuHfZrO6
Space group F-43m (No. 216), 40 atoms in the conventional cell
Cell: a = 8.233 Å
Sr ×4 at 0.7500 0.2500 0.7500; neighbours 12 O at 2.91 Å
Eu ×4 at 0.7500 0.2500 0.2500; neighbours 12 O at 2.91 Å
Hf ×4 at 0.5000 0.0000 0.0000; neighbours 6 O at 2.05 Å
Zr ×4 at 0.0000 0.0000 0.0000; neighbours 6 O at 2.06 Å
O ×24 at 0.2494 0.5000 0.0000; neighbours 1 Hf at 2.05 Å, 1 Zr at 2.06 Å, 2 Eu at 2.91 Å, 2 Sr at 2.91 Å
Volume 139.5 Å³ per formula unit, formation energy -3514 kJ/mol
Same arrangement of atoms: KLaFeHfO6, NaBaPrFeO6, CaDyMnSnO6, BaCaCrSbO6

Eu2HfVO6
Space group Fm-3m (No. 225), 40 atoms in the conventional cell
Cell: a = 7.929 Å
Eu ×8 at 0.2500 0.2500 0.7500; neighbours 12 O at 2.80 Å
Hf ×4 at 0.5000 0.0000 0.0000; neighbours 6 O at 2.05 Å
V ×4 at 0.0000 0.0000 0.0000; neighbours 6 O at 1.92 Å
O ×24 at 0.2580 0.0000 0.5000; neighbours 1 V at 1.92 Å, 1 Hf at 2.05 Å, 4 Eu at 2.80 Å
Volume 124.6 Å³ per formula unit, formation energy -3204 kJ/mol
Same arrangement of atoms: Pb2AlNbO6, Rb2KAlBr6, Eu2BiSbO6, Rb2HgInI6

Eu2HfWO6
Space group Fm-3m (No. 225), 40 atoms in the conventional cell
Cell: a = 8.082 Å
Eu ×8 at 0.2500 0.7500 0.7500; neighbours 12 O at 2.86 Å
Hf ×4 at 0.0000 0.0000 0.0000; neighbours 6 O at 2.05 Å
W ×4 at 0.5000 0.5000 0.5000; neighbours 6 O at 1.99 Å
O ×24 at 0.2537 0.0000 0.0000; neighbours 1 W at 1.99 Å, 1 Hf at 2.05 Å, 4 Eu at 2.86 Å
Volume 132.0 Å³ per formula unit, formation energy -2973 kJ/mol
Same arrangement of atoms: K2TlInI6, Eu2ZrSnO6, K2LiYBr6, Ba2LuTaO6